# Mg6CoGa polymorphs (computed, from a machine-learned potential, ±1.2 kcal/mol)

1) Amm2, 153.0 Å³ per formula unit, relative energy 1.2 kcal/mol
   Mg: 8 Mg at 2.98–3.09 Å, 2 Co at 3.00–3.06 Å, 2 Ga at 3.02–3.04 Å
   Mg: 8 Mg at 2.89–3.18 Å, 2 Co at 2.93 Å, 2 Ga at 2.98 Å
   Mg: 10 Mg at 2.89–3.17 Å, 2 Co at 2.91 Å
   Mg: 2 Ga at 2.94 Å, 10 Mg at 2.98–3.07 Å
   Ga: 10 Mg at 2.94–3.04 Å, 2 Co at 3.06 Å
   Co: 10 Mg at 2.91–3.06 Å, 2 Ga at 3.06 Å

2) Amm2, 152.0 Å³ per formula unit, relative energy 0.0 kcal/mol
   Mg: 2 Co at 2.95–3.08 Å, 2 Ga at 2.96 Å, 8 Mg at 2.97–3.11 Å
   Mg: 10 Mg at 2.98–3.03 Å, 2 Co at 3.05 Å
   Mg: 2 Ga at 2.85–3.19 Å, 8 Mg at 2.88–3.21 Å, 2 Co at 2.90 Å
   Mg: 10 Mg at 2.97–3.04 Å, 2 Ga at 3.05 Å
   Ga: 10 Mg at 2.85–3.19 Å, 2 Co at 2.92 Å
   Co: 10 Mg at 2.90–3.08 Å, 2 Ga at 2.92 Å

---

# Isostructural RCo2Ga, R = Ti, V, Ni and Zn, Fm-3m (No. 225) (±0.05 eV per atom)

| compound | a (Å) | R–Co distance (Å) | formation energy from the elements (eV per formula unit) |
| --- | --- | --- | --- |
| TiCo2Ga | 5.821 | 2.52 | -2.23 |
| VCo2Ga | 5.753 | 2.49 | -1.33 |
| NiCo2Ga | 5.658 | 2.45 | -0.53 |
| ZnCo2Ga | 5.729 | 2.48 | -0.84 |

---

# Isostructural LCo3Ga2, L = La, Pr, Nd, Sm, Tb, Dy, Ho and Er, P6/mmm (No. 191) (±5 kJ/mol per atom)

| compound | a (Å) | c (Å) | volume per formula unit (Å³) | L–Co distance (Å) | energy of formation (kJ/mol) |
| --- | --- | --- | --- | --- | --- |
| LaCo3Ga2 | 9.169 | 3.852 | 93.5 | 2.87 | -203 |
| PrCo3Ga2 | 9.053 | 3.863 | 91.4 | 2.85 | -219 |
| NdCo3Ga2 | 9.030 | 3.864 | 91.0 | 2.85 | -219 |
| SmCo3Ga2 | 8.983 | 3.865 | 90.0 | 2.84 | -224 |
| TbCo3Ga2 | 8.926 | 3.862 | 88.8 | 2.83 | -229 |
| DyCo3Ga2 | 8.905 | 3.865 | 88.5 | 2.82 | -232 |
| HoCo3Ga2 | 8.887 | 3.866 | 88.1 | 2.82 | -232 |
| ErCo3Ga2 | 8.871 | 3.866 | 87.8 | 2.82 | -232 |

---

# Isostructural L2Co3Ga9, L = Nd, Sm, Gd and Lu, Cmcm (No. 63) (±1.2 kcal/mol per atom)

compound: Nd2Co3Ga9, Sm2Co3Ga9, Gd2Co3Ga9, Lu2Co3Ga9
a (Å): 12.749, 12.699, 12.670, 12.563
b (Å): 7.415, 7.382, 7.362, 7.286
c (Å): 9.488, 9.439, 9.411, 9.271
volume per formula unit (Å³): 224.2, 221.2, 219.5, 212.2
L–Ga distance (Å): 3.00, 2.98, 2.97, 2.92
energy of formation (kcal/mol): -179, -180, -179, -171

---

# Isostructural R2CoGa8, R = Sm, Gd, Ho, Er and Tm, P4/mmm (No. 123)

compound  a (Å)  c (Å)   volume per formula unit (Å³)  R–Ga distance (Å)  energy of formation (kcal/mol)
Sm2CoGa8  4.232  11.077  198.4                         2.99               -142
Gd2CoGa8  4.215  11.039  196.1                         2.97               -141
Ho2CoGa8  4.183  10.917  191.0                         2.94               -145
Er2CoGa8  4.172  10.889  189.6                         2.93               -143
Tm2CoGa8  4.165  10.866  188.5                         2.92               -140

---

# Mg14CrGa polymorphs (±2 kcal/mol)

A) P-6m2, 343.5 Å³ per formula unit, relative energy 0.0 kcal/mol
   Mg: 10 to 12 Mg at 3.07–3.20 Å, 0 to 2 Cr at 3.08–3.14 Å, 0 to 2 Ga at 3.08–3.14 Å
   Cr: 12 Mg at 3.08–3.14 Å
   Ga: 12 Mg at 3.08–3.14 Å
B) Amm2, 344.0 Å³ per formula unit, relative energy 0.4 kcal/mol
   Mg: 8 to 12 Mg at 3.06–3.22 Å, 0 to 2 Cr at 3.01–3.18 Å, 0 to 2 Ga at 3.01–3.17 Å
   Cr: 10 Mg at 3.01–3.18 Å, 2 Ga at 3.13 Å
   Ga: 10 Mg at 3.01–3.17 Å, 2 Cr at 3.13 Å

---

# Relaxed crystal structures (±0.05 eV/atom)

Cr3Ga4
Space group C2/m (No. 12), 42 atoms in the conventional cell
Cell: a = 10.112 Å, b = 7.802 Å, c = 7.929 Å, β = 105.55 °
Cr ×2 at 0.5000 0.5000 0.0000; neighbours 4 Cr at 2.56 Å, 8 Ga at 2.64–2.72 Å
Cr ×4 at 0.5011 0.0000 0.3270; neighbours 7 Ga at 2.50–2.53 Å, 4 Cr at 2.68–2.96 Å
Cr ×4 at 0.2301 0.0000 0.6558; neighbours 3 Cr at 2.49–2.68 Å, 8 Ga at 2.55–2.79 Å
Cr ×8 at 0.6416 0.3085 0.8514; neighbours 5 Cr at 2.49–2.99 Å, 7 Ga at 2.53–2.63 Å
Ga ×4 at 0.2796 0.0000 0.0919; neighbours 6 Cr at 2.50–2.72 Å, 4 Ga at 3.00 Å
Ga ×4 at 0.0473 0.0000 0.3526; neighbours 5 Cr at 2.61–2.79 Å, 5 Ga at 2.75–2.92 Å
Ga ×8 at 0.6027 0.7901 0.1521; neighbours 6 Cr at 2.53–2.64 Å, 5 Ga at 2.73–3.01 Å
Ga ×8 at 0.3481 0.8071 0.4444; neighbours 5 Cr at 2.51–2.75 Å, 5 Ga at 2.54–3.01 Å
Volume 100.4 Å³ per formula unit, formation energy -0.064 eV/atom

---

CrGaMo6H38O40
Space group P-1 (No. 2), 86 atoms in the conventional cell
Cell: a = 6.725 Å, b = 11.062 Å, c = 11.796 Å, α = 101.23 °, β = 97.09 °, γ = 102.42 °
Cr ×1 at 0.0000 0.0000 0.0000; neighbours 6 O at 1.95–1.98 Å
Ga ×1 at 0.0000 0.5000 0.5000; neighbours 6 O at 1.94 Å
Mo ×2 at 0.9816 0.0668 0.2856; neighbours 6 O at 1.70–2.31 Å
Mo ×2 at 0.3463 0.2446 0.1792; neighbours 6 O at 1.71–2.28 Å
Mo ×2 at 0.3695 0.1746 0.8981; neighbours 6 O at 1.70–2.30 Å
H ×2 at 0.6875 0.5015 0.1241; neighbours 1 O at 0.97 Å
H ×2 at 0.0323 0.2360 0.9854; neighbours 1 O at 0.99 Å
H ×2 at 0.3624 0.5972 0.4469; neighbours 1 O at 0.99 Å
H ×2 at 0.2469 0.8160 0.3687; neighbours 1 O at 0.97 Å
H ×2 at 0.4722 0.5707 0.2771; neighbours 1 O at 0.97 Å
H ×2 at 0.7032 0.0877 0.0849; neighbours 1 O at 0.98 Å
H ×2 at 0.2059 0.7157 0.1213; neighbours 1 O at 0.97 Å
H ×2 at 0.1510 0.6223 0.9972; neighbours 1 O at 0.98 Å
H ×2 at 0.4286 0.0572 0.6298; neighbours 1 O at 0.97 Å
H ×2 at 0.0253 0.3515 0.3027; neighbours 1 O at 0.99 Å
H ×2 at 0.0309 0.8056 0.2956; neighbours 1 O at 0.98 Å
H ×2 at 0.3825 0.0965 0.5137; neighbours 1 O at 0.97 Å
H ×2 at 0.2824 0.9786 0.1583; neighbours 1 O at 0.98 Å
H ×2 at 0.0793 0.5408 0.7339; neighbours 1 O at 0.99 Å
H ×2 at 0.6462 0.3418 0.4186; neighbours 1 O at 0.98 Å
H ×2 at 0.0045 0.3041 0.5802; neighbours 1 O at 1.01 Å
H ×2 at 0.0843 0.4422 0.8820; neighbours 1 O at 0.98 Å
H ×2 at 0.4753 0.2858 0.6500; neighbours 1 O at 0.98 Å
H ×2 at 0.2362 0.3699 0.5724; neighbours 1 O at 0.98 Å
O ×2 at 0.7913 0.0309 0.0998; neighbours 1 H at 0.98 Å, 1 Cr at 1.98 Å, 2 Mo at 2.30 Å
O ×2 at 0.5223 0.6264 0.3544; neighbours 2 H at 0.97 Å
O ×2 at 0.1891 0.0344 0.1487; neighbours 1 H at 0.98 Å, 1 Cr at 1.95 Å, 2 Mo at 2.28 Å
O ×2 at 0.8229 0.4845 0.1344; neighbours 2 H at 0.97 Å
O ×2 at 0.0922 0.3537 0.5333; neighbours 2 H at 0.98–1.01 Å, 1 Ga at 1.94 Å
O ×2 at 0.0950 0.2278 0.2478; neighbours 2 Mo at 1.94 Å
O ×2 at 0.5158 0.2420 0.2982; neighbours 1 Mo at 1.71 Å
O ×2 at 0.4909 0.1804 0.0581; neighbours 2 Mo at 1.93 Å
O ×2 at 0.4389 0.8786 0.1668; neighbours 1 Mo at 1.73 Å
O ×2 at 0.3813 0.4011 0.1738; neighbours 1 Mo at 1.71 Å
O ×2 at 0.0117 0.5672 0.6672; neighbours 2 H at 0.99 Å, 1 Ga at 1.95 Å
O ×2 at 0.5810 0.6674 0.1004; neighbours 1 Mo at 1.70 Å
O ×2 at 0.7912 0.1038 0.3573; neighbours 1 Mo at 1.70 Å
O ×2 at 0.1156 0.7567 0.3308; neighbours 2 H at 0.97 Å
O ×2 at 0.1738 0.0588 0.3908; neighbours 1 Mo at 1.71 Å
O ×2 at 0.4733 0.1239 0.5897; neighbours 2 H at 0.97 Å
O ×2 at 0.1368 0.1157 0.7732; neighbours 2 Mo at 1.91–1.95 Å
O ×2 at 0.2880 0.5880 0.5132; neighbours 2 H at 0.98 Å, 1 Ga at 1.94 Å
O ×2 at 0.0921 0.6648 0.0608; neighbours 2 H at 0.97 Å
O ×2 at 0.1212 0.1804 0.0067; neighbours 1 H at 0.99 Å, 1 Cr at 1.97 Å, 2 Mo at 2.23–2.27 Å
Volume 828.0 Å³ per formula unit, formation energy -1.423 eV/atom

---

CrIr2Ga
Space group I-4m2 (No. 119), 8 atoms in the conventional cell
Cell: a = 3.731 Å, c = 7.876 Å
Cr ×2 at 0.5000 0.0000 0.7500; neighbours 8 Ir at 2.64–2.71 Å, 4 Ga at 2.71 Å
Ga ×2 at 0.5000 0.5000 0.0000; neighbours 8 Ir at 2.64–2.71 Å, 4 Cr at 2.71 Å
Ir ×2 at 0.0000 0.0000 0.0000; neighbours 4 Ga at 2.64 Å, 4 Cr at 2.71 Å, 4 Ir at 2.71 Å
Ir ×2 at 0.0000 0.5000 0.7500; neighbours 4 Cr at 2.64 Å, 4 Ir at 2.71 Å, 4 Ga at 2.71 Å
Volume 54.8 Å³ per formula unit, formation energy -0.198 eV/atom

---

Li3Cr3GaO8
Space group P1 (No. 1), 30 atoms in the conventional cell
Cell: a = 5.113 Å, b = 5.803 Å, c = 10.351 Å, α = 105.41 °, β = 94.74 °, γ = 107.85 °
Li ×1 at 0.9978 0.4810 0.9930; neighbours 6 O at 2.05–2.25 Å
Li ×1 at 0.0037 0.6165 0.7496; neighbours 6 O at 2.09–2.25 Å
Li ×1 at 0.9987 0.2503 0.5005; neighbours 6 O at 2.06–2.17 Å
Li ×1 at 0.9994 0.8825 0.2488; neighbours 6 O at 2.08–2.19 Å
Li ×1 at 0.0050 0.0186 0.0077; neighbours 6 O at 2.05–2.24 Å
Li ×1 at 0.9978 0.7519 0.5005; neighbours 6 O at 2.08–2.21 Å
Cr ×1 at 0.4888 0.5589 0.8742; neighbours 6 O at 1.95–2.01 Å
Cr ×1 at 0.4928 0.0641 0.8738; neighbours 6 O at 1.95–2.02 Å
Cr ×1 at 0.5018 0.3120 0.3751; neighbours 6 O at 1.95–2.00 Å
Cr ×1 at 0.5102 0.9404 0.1263; neighbours 6 O at 1.95–2.01 Å
Cr ×1 at 0.5217 0.7025 0.6311; neighbours 6 O at 1.83–2.00 Å
Cr ×1 at 0.4766 0.7983 0.3677; neighbours 6 O at 1.82–2.00 Å
Ga ×1 at 0.4960 0.1889 0.6263; neighbours 6 O at 1.94–2.04 Å
Ga ×1 at 0.5143 0.4323 0.1259; neighbours 6 O at 1.95–2.10 Å
O ×1 at 0.2741 0.7854 0.9401; neighbours 3 Cr at 1.98–2.00 Å, 3 Li at 2.11–2.24 Å
O ×1 at 0.2804 0.2905 0.9458; neighbours 1 Ga at 1.95 Å, 2 Cr at 1.96–1.99 Å, 2 Li at 2.05–2.09 Å
O ×1 at 0.2828 0.4270 0.6803; neighbours 2 Cr at 1.91–2.01 Å, 1 Ga at 2.01 Å, 2 Li at 2.06–2.11 Å
O ×1 at 0.2905 0.1554 0.1895; neighbours 2 Cr at 1.95 Å, 1 Ga at 1.97 Å, 2 Li at 2.08 Å
O ×1 at 0.2851 0.9023 0.6841; neighbours 2 Cr at 1.93–1.98 Å, 1 Ga at 1.96 Å, 2 Li at 2.10–2.14 Å
O ×1 at 0.2703 0.0334 0.4389; neighbours 1 Ga at 1.99 Å, 2 Cr at 1.99 Å, 3 Li at 2.08–2.17 Å
O ×1 at 0.2800 0.6672 0.1945; neighbours 2 Cr at 1.82–2.00 Å, 1 Ga at 2.10 Å, 2 Li at 2.19–2.22 Å
O ×1 at 0.2921 0.5460 0.4454; neighbours 3 Cr at 1.89–2.00 Å, 2 Li at 2.15–2.21 Å
O ×1 at 0.7297 0.4676 0.5626; neighbours 1 Ga at 2.00 Å, 2 Cr at 2.00 Å, 3 Li at 2.08–2.16 Å
O ×1 at 0.7093 0.3450 0.8100; neighbours 1 Ga at 1.94 Å, 2 Cr at 1.95–1.98 Å, 2 Li at 2.09 Å
O ×1 at 0.7146 0.8360 0.8058; neighbours 3 Cr at 1.83–2.02 Å, 2 Li at 2.24 Å
O ×1 at 0.7142 0.0756 0.3202; neighbours 3 Cr at 1.90–2.01 Å, 2 Li at 2.07–2.16 Å
O ×1 at 0.7098 0.9523 0.5533; neighbours 2 Cr at 1.89–1.99 Å, 1 Ga at 2.04 Å, 2 Li at 2.13–2.16 Å
O ×1 at 0.7254 0.7135 0.0606; neighbours 1 Ga at 1.98 Å, 2 Cr at 1.99–2.00 Å, 3 Li at 2.10–2.25 Å
O ×1 at 0.7122 0.5973 0.3135; neighbours 2 Cr at 1.94–1.97 Å, 1 Ga at 1.95 Å, 2 Li at 2.12–2.15 Å
O ×1 at 0.7247 0.2072 0.0547; neighbours 2 Cr at 1.95 Å, 1 Ga at 1.97 Å, 2 Li at 2.05–2.07 Å
Volume 138.6 Å³ per formula unit, formation energy -2.274 eV/atom

---

Li4Cr3GaO8
Space group P2/m (No. 10), 16 atoms in the conventional cell
Cell: a = 5.015 Å, b = 5.793 Å, c = 5.050 Å, β = 109.32 °
Li ×1 at 0.5000 0.0000 0.5000; neighbours 6 O at 2.12 Å
Li ×1 at 0.5000 0.5000 0.5000; neighbours 6 O at 2.12 Å
Li ×2 at 0.0000 0.2503 0.5000; neighbours 6 O at 2.12 Å
Cr ×1 at 0.0000 0.5000 0.0000; neighbours 6 O at 1.99 Å
Cr ×2 at 0.5000 0.2506 0.0000; neighbours 6 O at 1.99 Å
Ga ×1 at 0.0000 0.0000 0.0000; neighbours 6 O at 1.98 Å
O ×2 at 0.2573 0.0000 0.7746; neighbours 1 Ga at 1.98 Å, 2 Cr at 1.99 Å, 3 Li at 2.12 Å
O ×2 at 0.2580 0.5000 0.7734; neighbours 3 Cr at 1.99 Å, 3 Li at 2.12 Å
O ×4 at 0.2416 0.2496 0.2259; neighbours 1 Ga at 1.99 Å, 2 Cr at 1.99 Å, 3 Li at 2.12 Å
Volume 138.5 Å³ per formula unit, formation energy -2.389 eV/atom

---

Li12CrGa11O24
Space group P1 (No. 1), 48 atoms in the conventional cell
Cell: a = 7.341 Å, b = 8.050 Å, c = 9.678 Å, α = 78.78 °, β = 86.38 °, γ = 65.70 °
Li ×1 at 0.1453 0.6139 0.2632; neighbours 4 O at 1.97 Å
Li ×1 at 0.0074 0.5576 0.5682; neighbours 4 O at 1.94–2.01 Å
Li ×1 at 0.3410 0.8867 0.2393; neighbours 4 O at 1.97–1.99 Å
Li ×1 at 0.9025 0.6086 0.0158; neighbours 4 O at 1.95–1.98 Å
Li ×1 at 0.5695 0.2750 0.3487; neighbours 4 O at 1.94–1.98 Å
Li ×1 at 0.2375 0.9394 0.6814; neighbours 4 O at 1.96–2.00 Å
Li ×1 at 0.5910 0.8863 0.4880; neighbours 4 O at 1.97–1.99 Å
Li ×1 at 0.9273 0.2242 0.1520; neighbours 4 O at 1.96–1.98 Å
Li ×1 at 0.2626 0.5531 0.8238; neighbours 4 O at 1.96 Å
Li ×1 at 0.8246 0.2751 0.6014; neighbours 4 O at 1.91–1.96 Å
Li ×1 at 0.4858 0.9413 0.9342; neighbours 4 O at 1.96–1.98 Å
Li ×1 at 0.6812 0.2196 0.9042; neighbours 4 O at 1.96–1.98 Å
Cr ×1 at 0.3941 0.6051 0.5167; neighbours 4 O at 1.87–1.90 Å
Ga ×1 at 0.3212 0.2761 0.0981; neighbours 4 O at 1.84 Å
Ga ×1 at 0.1796 0.2251 0.4036; neighbours 4 O at 1.84 Å
Ga ×1 at 0.5131 0.5568 0.0704; neighbours 4 O at 1.84 Å
Ga ×1 at 0.7337 0.9455 0.1811; neighbours 4 O at 1.84 Å
Ga ×1 at 0.0738 0.2792 0.8457; neighbours 4 O at 1.84–1.86 Å
Ga ×1 at 0.7624 0.5532 0.3209; neighbours 4 O at 1.84 Å
Ga ×1 at 0.0981 0.8892 0.9851; neighbours 4 O at 1.84 Å
Ga ×1 at 0.4381 0.2161 0.6530; neighbours 4 O at 1.84–1.85 Å
Ga ×1 at 0.6560 0.6073 0.7645; neighbours 4 O at 1.84 Å
Ga ×1 at 0.9781 0.9521 0.4282; neighbours 4 O at 1.83–1.85 Å
Ga ×1 at 0.8479 0.8890 0.7369; neighbours 4 O at 1.84 Å
O ×1 at 0.0737 0.3428 0.0192; neighbours 2 Ga at 1.84 Å, 2 Li at 1.98 Å
O ×1 at 0.2814 0.7361 0.1251; neighbours 2 Ga at 1.84 Å, 2 Li at 1.97 Å
O ×1 at 0.1107 0.0770 0.3137; neighbours 2 Ga at 1.84 Å, 2 Li at 1.97 Å
O ×1 at 0.2986 0.3459 0.2713; neighbours 2 Ga at 1.85 Å, 2 Li at 1.97 Å
O ×1 at 0.1315 0.7036 0.4403; neighbours 1 Ga at 1.83 Å, 1 Cr at 1.89 Å, 2 Li at 1.97 Å
O ×1 at 0.4768 0.0250 0.1142; neighbours 2 Ga at 1.84 Å, 2 Li at 1.98 Å
O ×1 at 0.6896 0.4189 0.2179; neighbours 2 Ga at 1.84 Å, 2 Li at 1.96 Å
O ×1 at 0.0248 0.7525 0.8844; neighbours 2 Ga at 1.84 Å, 2 Li at 1.97 Å
O ×1 at 0.3566 0.0862 0.5510; neighbours 2 Ga at 1.84 Å, 2 Li at 1.97 Å
O ×1 at 0.8735 0.0544 0.0577; neighbours 2 Ga at 1.84 Å, 2 Li at 1.96–1.98 Å
O ×1 at 0.2115 0.3898 0.7195; neighbours 2 Ga at 1.85 Å, 2 Li at 1.96–2.01 Å
O ×1 at 0.5345 0.7170 0.3924; neighbours 1 Ga at 1.85 Å, 1 Cr at 1.87 Å, 2 Li at 1.97–1.99 Å
O ×1 at 0.5587 0.3481 0.5328; neighbours 1 Ga at 1.85 Å, 1 Cr at 1.90 Å, 2 Li at 1.91–1.97 Å
O ×1 at 0.8697 0.6928 0.1956; neighbours 2 Ga at 1.84 Å, 2 Li at 1.95 Å
O ×1 at 0.2096 0.0261 0.8610; neighbours 2 Ga at 1.84 Å, 2 Li at 1.96–1.98 Å
O ×1 at 0.7297 0.0126 0.3536; neighbours 2 Ga at 1.84 Å, 2 Li at 1.94–1.98 Å
O ×1 at 0.4074 0.6696 0.6901; neighbours 1 Ga at 1.84 Å, 1 Cr at 1.87 Å, 2 Li at 1.96–2.00 Å
O ×1 at 0.9493 0.4039 0.4599; neighbours 2 Ga at 1.84 Å, 2 Li at 1.95 Å
O ×1 at 0.6172 0.0656 0.7956; neighbours 2 Ga at 1.84 Å, 2 Li at 1.96–1.98 Å
O ×1 at 0.4504 0.4031 0.9823; neighbours 2 Ga at 1.84 Å, 2 Li at 1.96 Å
O ×1 at 0.7807 0.7385 0.6484; neighbours 2 Ga at 1.84 Å, 2 Li at 1.94–1.99 Å
O ×1 at 0.9675 0.0091 0.6048; neighbours 2 Ga at 1.84 Å, 2 Li at 1.95–1.98 Å
O ×1 at 0.6341 0.6752 0.9380; neighbours 2 Ga at 1.84 Å, 2 Li at 1.96–1.97 Å
O ×1 at 0.8170 0.3575 0.7803; neighbours 2 Ga at 1.84 Å, 2 Li at 1.96 Å
Volume 511.2 Å³ per formula unit, formation energy -2.333 eV/atom